Crystal structure (calculated, from a machine-learned potential, ±0.03 eV/atom)

### KSrCeMnO6
Space group F-43m (No. 216), 40 atoms in the conventional cell
Cell: a = 8.120 Å
K ×4 at 0.7500 0.2500 0.7500
Sr ×4 at 0.2500 0.2500 0.7500
Ce ×4 at 0.0000 0.0000 0.5000
Mn ×4 at 0.0000 0.0000 0.0000
O ×24 at 0.7691 0.0000 0.0000
Volume 133.9 Å³ per formula unit, formation energy -2.506 eV/atom

* * *

Crystal structures (±1.2 kcal/mol per atom)

### Sr2CoOsO6
Space group I4/m (No. 87), 20 atoms in the conventional cell
Cell: a = 5.494 Å, c = 7.965 Å
Sr ×4 at 0.5000 0.0000 0.2500; neighbours 12 O at 2.58–3.00 Å
Co ×2 at 0.0000 0.0000 0.0000; neighbours 6 O at 2.02–2.05 Å
Os ×2 at 0.0000 0.0000 0.5000; neighbours 6 O at 1.91–1.93 Å
O ×4 at 0.0000 0.0000 0.2574; neighbours 1 Os at 1.93 Å, 1 Co at 2.05 Å, 4 Sr at 2.75 Å
O ×8 at 0.7182 0.7959 0.5000; neighbours 1 Os at 1.91 Å, 1 Co at 2.02 Å, 4 Sr at 2.58–3.00 Å
Volume 120.2 Å³ per formula unit, formation energy -479 kcal/mol

### NdAu3
Space group Fm-3m (No. 225), 16 atoms in the conventional cell
Cell: a = 6.886 Å
Nd ×4 at 0.0000 0.0000 0.0000; neighbours 14 Au at 2.98–3.44 Å, 12 Nd at 4.87 Å
Au ×8 at 0.7500 0.2500 0.7500; neighbours 4 Nd at 2.98 Å, 4 Au at 2.98 Å
Au ×4 at 0.5000 0.5000 0.5000; neighbours 8 Au at 2.98 Å, 6 Nd at 3.44 Å
Volume 81.6 Å³ per formula unit, formation energy -54 kcal/mol